# Relaxed crystal structures (calculated, machine-learned potential, ±5 kJ/mol per atom)

### CuCr2S4
Space group P2_1/c (No. 14), 28 atoms in the conventional cell
Cell: a = 3.495 Å, b = 12.280 Å, c = 10.938 Å, β = 93.30 °
Cr ×4 at 0.7360 0.8803 0.5452
Cr ×4 at 0.7724 0.4123 0.6017
Cu ×4 at 0.3930 0.6802 0.7625
S ×4 at 0.2800 0.2821 0.5740
S ×4 at 0.7836 0.0654 0.5910
S ×4 at 0.2764 0.5471 0.6133
S ×4 at 0.2597 0.8463 0.6855
Volume 117.2 Å³ per formula unit, formation energy −462 kJ/mol

### Li6Sb2S7
Space group Cm (No. 8), 30 atoms in the conventional cell
Cell: a = 12.583 Å, b = 7.503 Å, c = 6.501 Å, β = 109.52 °
Li ×4 at 0.1424 0.2218 0.7739
Li ×2 at 0.1468 0.5000 0.2484
Li ×4 at 0.8620 0.7817 0.2337
Li ×2 at 0.8427 0.5000 0.7368
Sb ×2 at 0.6226 0.5000 0.2139
Sb ×2 at 0.3675 0.5000 0.7365
S ×2 at 0.4981 0.5000 0.5281
S ×4 at 0.9980 0.2403 0.9946
S ×2 at 0.7666 0.5000 0.0417
S ×2 at 0.2456 0.5000 0.9647
S ×4 at 0.2527 0.7393 0.5128
Volume 289.3 Å³ per formula unit, formation energy −1430 kJ/mol

### TmPtSi
Space group Pnma (No. 62), 12 atoms in the conventional cell
Cell: a = 6.845 Å, b = 4.235 Å, c = 7.346 Å
Tm ×4 at 0.9974 0.7500 0.2982
Si ×4 at 0.3122 0.7500 0.5885
Pt ×4 at 0.7014 0.7500 0.5846
Volume 53.2 Å³ per formula unit, formation energy −356 kJ/mol